Crystal structures (computed, from a machine-learned potential, ±0.03 eV/atom)

ZnC6As2N12S12O6F12
Space group P-3 (No. 147), 51 atoms in the conventional cell
Cell: a = 11.605 Å, c = 6.685 Å
Zn ×1 at 0.0000 0.0000 0.5000; neighbours 6 O at 2.07 Å
As ×2 at 0.6667 0.3333 0.5517; neighbours 6 F at 1.72 Å
C ×6 at 0.2456 0.0878 0.7594; neighbours 1 O at 1.24 Å, 1 N at 1.35 Å, 1 S at 1.79 Å
S ×6 at 0.3109 0.4017 0.9897; neighbours 2 N at 1.58 Å
S ×6 at 0.3046 0.9845 0.6555; neighbours 1 N at 1.62 Å, 1 C at 1.79 Å
N ×6 at 0.5957 0.5962 0.8374; neighbours 2 S at 1.58–1.62 Å
N ×6 at 0.1648 0.3011 0.0605; neighbours 1 C at 1.35 Å, 1 S at 1.58 Å
O ×6 at 0.8860 0.0528 0.6731; neighbours 1 C at 1.24 Å, 1 Zn at 2.07 Å
F ×6 at 0.4440 0.7965 0.5964; neighbours 1 As at 1.72 Å
F ×6 at 0.5367 0.3138 0.7013; neighbours 1 As at 1.73 Å
Volume 779.7 Å³ per formula unit, formation energy −0.677 eV/atom

C2AsNS3F8
Space group P-1 (No. 2), 30 atoms in the conventional cell
Cell: a = 6.583 Å, b = 7.433 Å, c = 9.463 Å, α = 103.28 °, β = 97.27 °, γ = 106.85 °
As ×2 at 0.5466 0.2965 0.2281; neighbours 6 F at 1.71–1.74 Å
C ×2 at 0.0522 0.1130 0.5320; neighbours 2 F at 1.34 Å, 2 C at 1.53–1.56 Å
C ×2 at 0.0160 0.8124 0.3235; neighbours 1 N at 1.28 Å, 1 C at 1.53 Å, 1 S at 1.74 Å
S ×2 at 0.2127 0.6993 0.3345; neighbours 1 C at 1.74 Å, 1 S at 2.03 Å
S ×2 at 0.2542 0.6672 0.1222; neighbours 2 S at 2.03–2.08 Å
S ×2 at 0.0075 0.7674 0.0505; neighbours 1 N at 1.61 Å, 1 S at 2.08 Å
N ×2 at 0.0689 0.1625 0.7967; neighbours 1 C at 1.28 Å, 1 S at 1.61 Å
F ×2 at 0.5169 0.0956 0.2938; neighbours 1 As at 1.72 Å
F ×2 at 0.3921 0.1491 0.0574; neighbours 1 As at 1.72 Å
F ×2 at 0.5788 0.4987 0.1602; neighbours 1 As at 1.74 Å
F ×2 at 0.9873 0.1962 0.4319; neighbours 1 C at 1.34 Å
F ×2 at 0.3165 0.3255 0.2833; neighbours 1 As at 1.72 Å
F ×2 at 0.2675 0.1554 0.5549; neighbours 1 C at 1.34 Å
F ×2 at 0.2947 0.5534 0.6045; neighbours 1 As at 1.71 Å
F ×2 at 0.7792 0.2748 0.1676; neighbours 1 As at 1.74 Å
Volume 211.0 Å³ per formula unit, formation energy −1.282 eV/atom

CAsN2S3F11
Space group P-1 (No. 2), 36 atoms in the conventional cell
Cell: a = 5.955 Å, b = 7.203 Å, c = 12.636 Å, α = 98.27 °, β = 94.56 °, γ = 105.66 °
As ×2 at 0.4983 0.7688 0.8209; neighbours 6 F at 1.70–1.74 Å
C ×2 at 0.0580 0.7504 0.2712; neighbours 1 N at 1.30 Å, 2 S at 1.72–1.83 Å
S ×2 at 0.1838 0.7506 0.4077; neighbours 5 F at 1.55–1.58 Å, 1 C at 1.83 Å
S ×2 at 0.8513 0.8403 0.1234; neighbours 2 N at 1.59–1.61 Å
S ×2 at 0.9039 0.4073 0.8375; neighbours 1 N at 1.59 Å, 1 C at 1.72 Å
N ×2 at 0.9560 0.6709 0.0744; neighbours 2 S at 1.59 Å
N ×2 at 0.0636 0.1316 0.7497; neighbours 1 C at 1.30 Å, 1 S at 1.61 Å
F ×2 at 0.2302 0.1997 0.1063; neighbours 1 As at 1.74 Å
F ×2 at 0.3750 0.7646 0.9397; neighbours 1 As at 1.72 Å
F ×2 at 0.5537 0.0207 0.8384; neighbours 1 As at 1.73 Å
F ×2 at 0.2269 0.7390 0.7524; neighbours 1 As at 1.72 Å
F ×2 at 0.1857 0.5326 0.3713; neighbours 1 S at 1.58 Å
F ×2 at 0.9295 0.6764 0.4396; neighbours 1 S at 1.57 Å
F ×2 at 0.3742 0.2280 0.2952; neighbours 1 As at 1.70 Å
F ×2 at 0.8160 0.0330 0.5570; neighbours 1 S at 1.56 Å
F ×2 at 0.5625 0.1770 0.6263; neighbours 1 S at 1.58 Å
F ×2 at 0.2913 0.7461 0.5226; neighbours 1 S at 1.55 Å
F ×2 at 0.5533 0.4832 0.1949; neighbours 1 As at 1.74 Å
Volume 256.2 Å³ per formula unit, formation energy −1.358 eV/atom

CAsTe2NF6
Space group P2_1/c (No. 14), 44 atoms in the conventional cell
Cell: a = 6.670 Å, b = 10.479 Å, c = 12.853 Å, β = 114.63 °
Te ×4 at 0.2404 0.0929 0.1068; neighbours 2 Te at 2.67 Å
Te ×4 at 0.1543 0.6541 0.5555; neighbours 2 Te at 2.67 Å
As ×4 at 0.1720 0.0565 0.7070; neighbours 6 F at 1.71–1.75 Å
C ×4 at 0.4953 0.9350 0.4900; neighbours 1 N at 1.16 Å, 1 C at 1.38 Å
N ×4 at 0.4878 0.6738 0.9733; neighbours 1 C at 1.16 Å
F ×4 at 0.9567 0.8204 0.2575; neighbours 1 As at 1.71 Å
F ×4 at 0.9402 0.5357 0.1640; neighbours 1 As at 1.71 Å
F ×4 at 0.7331 0.4959 0.6562; neighbours 1 As at 1.72 Å
F ×4 at 0.9122 0.8797 0.4290; neighbours 1 As at 1.73 Å
F ×4 at 0.3101 0.9367 0.6710; neighbours 1 As at 1.73 Å
F ×4 at 0.4114 0.3513 0.2504; neighbours 1 As at 1.75 Å
Volume 204.1 Å³ per formula unit, formation energy −1.376 eV/atom